## Relaxed crystal structure (computed, ±4 kJ/mol per atom)

SrU2S5
Space group P2_1/c (No. 14), 32 atoms in the conventional cell
Cell: a = 8.234 Å, b = 7.412 Å, c = 11.699 Å, β = 90.37 °
Sr ×4; neighbours 9 S at 2.96–3.59 Å
U ×4; neighbours 8 S at 2.76–2.97 Å
U ×4; neighbours 8 S at 2.65–3.66 Å
S ×4; neighbours 4 U at 2.72–2.83 Å
S ×4; neighbours 3 U at 2.76–2.86 Å, 2 Sr at 3.07–3.14 Å
S ×4; neighbours 3 U at 2.75–2.97 Å, 2 Sr at 3.08–3.26 Å
S ×4; neighbours 4 U at 2.78–3.66 Å, 2 Sr at 3.02–3.07 Å
S ×4; neighbours 2 U at 2.65–2.73 Å, 3 Sr at 2.96–3.59 Å
Volume 178.5 Å³ per formula unit, formation energy −1568 kJ/mol